Polymorphs of LiNbWTe2O12 (computed, ±3 kcal/mol)

A) P1, 195.4 Å³ per formula unit, energy above the lowest 1.5 kcal/mol
   Li: 6 O at 1.96–2.27 Å
   Nb: 6 O at 1.91–2.02 Å
   Te: 6 O at 1.86–1.95 Å
   W: 6 O at 1.84–1.98 Å
   O: 1 Te at 1.86–1.95 Å, 0 to 1 W at 1.84–1.98 Å, 0 to 1 Li at 1.96–2.27 Å, 0 to 1 Nb at 1.91–2.02 Å
B) P1, 195.0 Å³ per formula unit, energy above the lowest 0.0 kcal/mol
   Li: 6 O at 1.94–2.29 Å
   Nb: 6 O at 1.89–2.07 Å
   Te: 6 O at 1.86–1.95 Å
   W: 6 O at 1.84–2.01 Å
   O: 1 Te at 1.86–1.95 Å, 0 to 1 Nb at 1.89–2.07 Å, 0 to 1 W at 1.84–2.01 Å, 0 to 1 Li at 1.94–2.29 Å

* * *

Polymorphs of MgMo2W2Te6S2 (±7 meV/atom)

A) P3m1, 399.5 Å³ per formula unit, relative energy 15 meV/atom
   Mg: 3 S at 2.88 Å, 1 Te at 3.25 Å
   Te: 0 to 3 W at 2.70 Å, 0 to 3 Mo at 2.70 Å, 0 to 1 Mg at 3.25 Å
   Mo: 0 to 6 Te at 2.70 Å, 0 to 6 Mo at 3.43 Å, 0 to 6 S at 2.46–2.49 Å
   W: 6 Te at 2.70 Å, 6 W at 3.43 Å
   S: 3 Mo at 2.46–2.49 Å, 0 to 3 Mg at 2.88 Å
B) Cm, 301.6 Å³ per formula unit, relative energy 0 meV/atom
   Mg: 2 Te at 3.11–3.12 Å, 6 Mg at 3.41 Å
   Te: 0 to 3 W at 2.70 Å, 0 to 1 Mg at 3.11–3.12 Å, 0 to 3 Mo at 2.70 Å
   Mo: 0 to 6 Te at 2.70 Å, 0 to 6 Mo at 3.41 Å, 0 to 6 S at 2.46 Å
   W: 6 Te at 2.70 Å, 6 W at 3.41 Å
   S: 3 Mo at 2.46 Å
C) P3m1, 389.0 Å³ per formula unit, relative energy 15 meV/atom
   Mg: 3 S at 2.49 Å, 3 Te at 3.03 Å
   Te: 0 to 3 W at 2.71 Å, 0 to 3 Mo at 2.70–2.74 Å, 0 to 3 Mg at 3.03 Å
   Mo: 0 to 6 Te at 2.70–2.74 Å, 0 to 6 Mo at 3.47 Å, 0 to 6 S at 2.45–2.63 Å
   W: 6 Te at 2.71 Å, 6 W at 3.47 Å
   S: 0 to 3 Mg at 2.49 Å, 3 Mo at 2.45–2.63 Å

* * *

Polymorphs of W2Te2SeS

a) P3m1, 179.8 Å³ per formula unit, energy above the lowest 0 meV/atom
   Te: 3 W at 2.69 Å
   W: 0 to 6 S at 2.45 Å, 0 to 6 Te at 2.69 Å, 0 to 6 W at 3.35 Å, 0 to 6 Se at 2.54 Å
   Se: 3 W at 2.54 Å
   S: 3 W at 2.45 Å

b) P3m1, 176.3 Å³ per formula unit, energy above the lowest 2 meV/atom
   Te: 3 W at 2.69 Å
   W: 0 to 6 S at 2.45 Å, 0 to 6 Se at 2.54 Å, 0 to 6 Te at 2.69 Å, 0 to 6 W at 3.35 Å
   Se: 3 W at 2.54 Å
   S: 3 W at 2.45 Å

c) P3m1, 176.2 Å³ per formula unit, energy above the lowest 2 meV/atom
   Te: 3 W at 2.69 Å
   W: 0 to 6 S at 2.45 Å, 0 to 6 Te at 2.69 Å, 0 to 6 W at 3.35 Å, 0 to 6 Se at 2.54 Å
   Se: 3 W at 2.54 Å
   S: 3 W at 2.45 Å

d) P3m1, 174.5 Å³ per formula unit, energy above the lowest 2 meV/atom
   Te: 3 W at 2.69 Å
   W: 0 to 6 Se at 2.54 Å, 0 to 6 S at 2.45 Å, 0 to 6 Te at 2.69 Å, 0 to 6 W at 3.36 Å
   Se: 3 W at 2.54 Å
   S: 3 W at 2.45 Å

* * *

Polymorphs of Mo3WTe2S6 (±8 kJ/mol)

1) P3m1, 304.9 Å³ per formula unit, relative energy 2.7 kJ/mol; a = 3.231 Å, c = 33.731 Å
   Te: 3 Mo at 2.67 Å, 6 Te at 3.23 Å
   Mo: 0 to 6 Te at 2.67 Å, 0 to 6 Mo at 3.23 Å, 0 to 6 S at 2.42 Å
   W: 6 S at 2.42 Å
   S: 0 to 3 Mo at 2.42 Å, 0 to 3 W at 2.42 Å

2) P3m1, 304.4 Å³ per formula unit, relative energy 47.0 kJ/mol; a = 3.235 Å, c = 33.599 Å
   Te: 3 W at 2.68 Å, 6 Te at 3.23 Å
   Mo: 6 S at 2.42 Å
   W: 6 Te at 2.68 Å, 6 W at 3.23 Å
   S: 3 Mo at 2.42 Å

3) P3m1, 306.0 Å³ per formula unit, relative energy 4.0 kJ/mol; a = 3.230 Å, c = 33.857 Å
   Te: 3 Mo at 2.67 Å, 6 Te at 3.23 Å
   Mo: 0 to 6 S at 2.42 Å, 0 to 6 Te at 2.67 Å, 0 to 6 Mo at 3.23 Å
   W: 6 S at 2.42 Å
   S: 0 to 3 Mo at 2.42 Å, 0 to 3 W at 2.42 Å

4) P3m1, 316.1 Å³ per formula unit, relative energy 43.9 kJ/mol; a = 3.236 Å, c = 34.845 Å
   Te: 3 W at 2.68 Å, 6 Te at 3.24 Å
   Mo: 6 S at 2.42 Å
   W: 6 Te at 2.68 Å, 6 W at 3.24 Å
   S: 3 Mo at 2.42 Å

5) P3m1, 315.2 Å³ per formula unit, relative energy 0.7 kJ/mol; a = 3.230 Å, c = 34.879 Å
   Te: 3 Mo at 2.67 Å, 6 Te at 3.23 Å
   Mo: 0 to 6 S at 2.42 Å, 0 to 6 Te at 2.67 Å, 0 to 6 Mo at 3.23 Å
   W: 6 S at 2.42 Å
   S: 0 to 3 Mo at 2.42 Å, 0 to 3 W at 2.42 Å

6) P3m1, 305.3 Å³ per formula unit, relative energy 3.4 kJ/mol; a = 3.231 Å, c = 33.780 Å
   Te: 3 Mo at 2.67 Å, 6 Te at 3.23 Å
   Mo: 0 to 6 S at 2.42 Å, 0 to 6 Te at 2.67 Å, 0 to 6 Mo at 3.23 Å
   W: 6 S at 2.42 Å
   S: 0 to 3 W at 2.42 Å, 0 to 3 Mo at 2.42 Å

7) P3m1, 315.4 Å³ per formula unit, relative energy 0.0 kJ/mol; a = 3.231 Å, c = 34.890 Å
   Te: 3 Mo at 2.67 Å, 6 Te at 3.23 Å
   Mo: 0 to 6 S at 2.42 Å, 0 to 6 Te at 2.67 Å, 0 to 6 Mo at 3.23 Å
   W: 6 S at 2.42 Å
   S: 0 to 3 W at 2.42 Å, 0 to 3 Mo at 2.42 Å

8) P3m1, 316.6 Å³ per formula unit, relative energy 1.2 kJ/mol; a = 3.230 Å, c = 35.040 Å
   Te: 3 Mo at 2.67 Å, 6 Te at 3.23 Å
   Mo: 0 to 6 S at 2.42 Å, 0 to 6 Te at 2.67 Å, 0 to 6 Mo at 3.23 Å
   W: 6 S at 2.42 Å
   S: 0 to 3 Mo at 2.42 Å, 0 to 3 W at 2.42 Å

* * *

Polymorphs of MoWTe2S2 (±0.9 kcal/mol)

A) P3m1, 169.6 Å³ per formula unit, relative energy 5.2 kcal/mol
   Te: 0 to 3 W at 2.69 Å, 0 to 3 Mo at 2.68 Å
   Mo: 0 to 6 S at 2.44 Å, 0 to 6 Te at 2.68 Å, 0 to 6 Mo at 3.32 Å
   W: 0 to 6 S at 2.44 Å, 0 to 6 Te at 2.69 Å, 0 to 6 W at 3.32 Å
   S: 0 to 3 Mo at 2.44 Å, 0 to 3 W at 2.44 Å
B) P-3m1, 174.6 Å³ per formula unit, relative energy 0.0 kcal/mol
   Te: 3 Mo at 2.68 Å
   Mo: 6 Te at 2.68 Å, 6 Mo at 3.31 Å
   W: 6 S at 2.44 Å
   S: 3 W at 2.44 Å
C) P-3m1, 164.2 Å³ per formula unit, relative energy 10.2 kcal/mol
   Te: 3 W at 2.69 Å
   Mo: 6 S at 2.44 Å
   W: 6 Te at 2.69 Å, 6 W at 3.33 Å
   S: 3 Mo at 2.44 Å
D) P3m1, 168.4 Å³ per formula unit, relative energy 5.0 kcal/mol
   Te: 0 to 3 Mo at 2.68 Å, 0 to 3 W at 2.69 Å
   Mo: 0 to 6 Te at 2.68 Å, 0 to 6 Mo at 3.32 Å, 0 to 6 S at 2.44 Å
   W: 0 to 6 Te at 2.69 Å, 0 to 6 W at 3.32 Å, 0 to 6 S at 2.44 Å
   S: 0 to 3 Mo at 2.44 Å, 0 to 3 W at 2.44 Å

* * *

Polymorphs of WTeSe (±7 meV/atom)

1) P3m1, 107.6 Å³ per formula unit, energy above the lowest 23 meV/atom; a = 3.389 Å, c = 21.629 Å
   Te: 3 W at 2.69 Å
   W: 0 to 6 Se at 2.55 Å, 0 to 6 Te at 2.69 Å, 0 to 6 W at 3.39 Å
   Se: 3 W at 2.55 Å
2) P3m1, 90.5 Å³ per formula unit, energy above the lowest 2 meV/atom; a = 3.390 Å, c = 36.367 Å
   Te: 3 W at 2.69 Å
   W: 0 to 6 Se at 2.55 Å, 0 to 6 Te at 2.69 Å, 0 to 6 W at 3.39 Å
   Se: 3 W at 2.55 Å
3) P-3m1, 92.2 Å³ per formula unit, energy above the lowest 0 meV/atom; a = 3.390 Å, c = 37.063 Å
   Te: 3 W at 2.70 Å
   W: 0 to 6 Se at 2.55 Å, 0 to 6 Te at 2.70 Å, 0 to 6 W at 3.39 Å
   Se: 3 W at 2.55 Å

* * *

Polymorphs of MoW3Te4S4 (±1.9 kcal/mol)

A) P3m1, 339.7 Å³ per formula unit, energy above the lowest 10.5 kcal/mol; a = 3.323 Å, c = 35.530 Å
   Te: 3 W at 2.69 Å
   Mo: 6 S at 2.44 Å
   W: 0 to 6 S at 2.44 Å, 0 to 6 Te at 2.69 Å, 0 to 6 W at 3.32 Å
   S: 0 to 3 Mo at 2.44 Å, 0 to 3 W at 2.44 Å
B) P3m1, 351.1 Å³ per formula unit, energy above the lowest 9.8 kcal/mol; a = 3.323 Å, c = 36.717 Å
   Te: 3 W at 2.69 Å
   Mo: 6 S at 2.44 Å
   W: 0 to 6 Te at 2.69 Å, 0 to 6 W at 3.32 Å, 0 to 6 S at 2.44 Å
   S: 0 to 3 W at 2.44 Å, 0 to 3 Mo at 2.44 Å
C) P3m1, 328.8 Å³ per formula unit, energy above the lowest 10.9 kcal/mol; a = 3.324 Å, c = 34.349 Å
   Te: 3 W at 2.69 Å
   Mo: 6 S at 2.44 Å
   W: 0 to 6 Te at 2.69 Å, 0 to 6 W at 3.32 Å, 0 to 6 S at 2.44 Å
   S: 0 to 3 Mo at 2.44 Å, 0 to 3 W at 2.44 Å
D) P3m1, 350.7 Å³ per formula unit, energy above the lowest 0.0 kcal/mol; a = 3.318 Å, c = 36.786 Å
   Te: 0 to 3 Mo at 2.68 Å, 0 to 3 W at 2.69 Å
   Mo: 6 Te at 2.68 Å, 6 Mo at 3.32 Å
   W: 0 to 6 S at 2.44 Å, 0 to 6 Te at 2.69 Å, 0 to 6 W at 3.32 Å
   S: 3 W at 2.44 Å
E) P3m1, 338.9 Å³ per formula unit, energy above the lowest 10.1 kcal/mol; a = 3.325 Å, c = 35.387 Å
   Te: 3 W at 2.69 Å
   Mo: 6 S at 2.44 Å
   W: 0 to 6 S at 2.44 Å, 0 to 6 Te at 2.69 Å, 0 to 6 W at 3.33 Å
   S: 0 to 3 W at 2.44 Å, 0 to 3 Mo at 2.44 Å
F) P3m1, 339.4 Å³ per formula unit, energy above the lowest 0.8 kcal/mol; a = 3.319 Å, c = 35.584 Å
   Te: 0 to 3 Mo at 2.68 Å, 0 to 3 W at 2.69 Å
   Mo: 6 Te at 2.68 Å, 6 Mo at 3.32 Å
   W: 0 to 6 S at 2.44 Å, 0 to 6 Te at 2.69 Å, 0 to 6 W at 3.32 Å
   S: 3 W at 2.44 Å
G) P3m1, 339.3 Å³ per formula unit, energy above the lowest 0.7 kcal/mol; a = 3.319 Å, c = 35.570 Å
   Te: 0 to 3 Mo at 2.68 Å, 0 to 3 W at 2.69 Å
   Mo: 6 Te at 2.68 Å, 6 Mo at 3.32 Å
   W: 0 to 6 Te at 2.69 Å, 0 to 6 W at 3.32 Å, 0 to 6 S at 2.44 Å
   S: 3 W at 2.44 Å
H) P3m1, 340.6 Å³ per formula unit, energy above the lowest 0.7 kcal/mol; a = 3.317 Å, c = 35.745 Å
   Te: 0 to 3 W at 2.69 Å, 0 to 3 Mo at 2.68 Å
   Mo: 6 Te at 2.68 Å, 6 Mo at 3.32 Å
   W: 0 to 6 S at 2.44 Å, 0 to 6 Te at 2.69 Å, 0 to 6 W at 3.32 Å
   S: 3 W at 2.44 Å

* * *

Polymorphs of MoW2Te4Se2 (±7 meV/atom)

a) P-6m2, 301.5 Å³ per formula unit, relative energy 26 meV/atom; a = 3.434 Å, c = 29.532 Å
   Te: 3 W at 2.70 Å
   Mo: 6 Se at 2.56 Å
   W: 6 Te at 2.70 Å, 6 W at 3.43 Å
   Se: 3 Mo at 2.56 Å
b) P3m1, 308.4 Å³ per formula unit, relative energy 0 meV/atom; a = 3.427 Å, c = 30.329 Å
   Te: 0 to 3 W at 2.70 Å, 0 to 3 Mo at 2.70 Å
   Mo: 6 Te at 2.70 Å, 6 Mo at 3.43 Å
   W: 0 to 6 Se at 2.56 Å, 0 to 6 Te at 2.70 Å, 0 to 6 W at 3.43 Å
   Se: 3 W at 2.56 Å
c) P3m1, 300.2 Å³ per formula unit, relative energy 2 meV/atom; a = 3.428 Å, c = 29.496 Å
   Te: 0 to 3 Mo at 2.70 Å, 0 to 3 W at 2.70 Å
   Mo: 6 Te at 2.70 Å, 6 Mo at 3.43 Å
   W: 0 to 6 Te at 2.70 Å, 0 to 6 W at 3.43 Å, 0 to 6 Se at 2.56 Å
   Se: 3 W at 2.56 Å